Relaxed crystal structure (calculated, from a machine-learned potential, ±0.7 kcal/mol per atom)

C4O5F6
Space group P2_1/c (No. 14), 60 atoms in the conventional cell
Cell: a = 4.847 Å, b = 7.355 Å, c = 20.413 Å, β = 95.37 °
C ×4 at 0.2509 0.8108 0.2458
C ×4 at 0.9774 0.7581 0.6490
C ×4 at 0.6611 0.7516 0.9584
C ×4 at 0.4871 0.2141 0.6528
O ×4 at 0.9418 0.2983 0.7861
O ×4 at 0.2789 0.1488 0.6675
O ×4 at 0.7192 0.2562 0.6922
O ×4 at 0.3617 0.5618 0.7244
O ×4 at 0.5466 0.2678 0.5923
F ×4 at 0.1410 0.0973 0.8574
F ×4 at 0.8132 0.2642 0.8878
F ×4 at 0.1229 0.3534 0.5517
F ×4 at 0.7949 0.6158 0.1288
F ×4 at 0.5535 0.6919 0.5116
F ×4 at 0.2569 0.0814 0.5329
Volume 181.2 Å³ per formula unit, formation energy -550 kcal/mol